# Crystal structures (calculated, machine-learned potential, ±0.05 eV per atom)

MnC8N6
Space group Pmna (No. 53), 30 atoms in the conventional cell
Cell: a = 7.679 Å, b = 5.368 Å, c = 10.549 Å
Mn ×2 at 0.0000 0.0000 0.0000
C ×4 at 0.5000 0.6122 0.2476
C ×4 at 0.5000 0.4192 0.1582
C ×8 at 0.6564 0.3139 0.1161
N ×8 at 0.7847 0.2254 0.0795
N ×4 at 0.5000 0.7709 0.3225
Volume 217.4 Å³ per formula unit, formation energy 4.95 eV per formula unit

---

PrH3CSO7
Space group P4_3 (No. 78), 52 atoms in the conventional cell
Cell: a = 6.926 Å, c = 11.614 Å
Pr ×4 at 0.6398 0.8879 0.4784
H ×4 at 0.1533 0.9831 0.5219
H ×4 at 0.4027 0.8254 0.7051
H ×4 at 0.4594 0.6236 0.6588
C ×4 at 0.1470 0.8982 0.4428
S ×4 at 0.6140 0.7528 0.1685
O ×4 at 0.7915 0.6570 0.1302
O ×4 at 0.6561 0.8732 0.2694
O ×4 at 0.5426 0.8731 0.0745
O ×4 at 0.4642 0.6083 0.1981
O ×4 at 0.9836 0.8491 0.4033
O ×4 at 0.3007 0.8540 0.3921
O ×4 at 0.4354 0.7565 0.6351
Volume 139.3 Å³ per formula unit, formation energy -24.14 eV per formula unit

---

Ni3As
Space group P6_3/mmc (No. 194), 8 atoms in the conventional cell
Cell: a = 5.056 Å, c = 4.099 Å
Ni ×6 at 0.3342 0.1671 0.7500
As ×2 at 0.6667 0.3333 0.2500
Volume 45.4 Å³ per formula unit, formation energy -0.81 eV per formula unit

# Crystal structures (±1.5 kcal/mol per atom)

Sr2MgUO6
Space group P2_1/c (No. 14), 20 atoms in the conventional cell
Cell: a = 5.769 Å, b = 5.791 Å, c = 9.967 Å, β = 125.20 °
Sr ×4 at 0.2580 0.0318 0.2513; neighbours 10 O at 2.52–3.28 Å
Mg ×2 at 0.5000 0.5000 0.5000; neighbours 6 O at 2.10 Å
U ×2 at 0.0000 0.0000 0.5000; neighbours 6 O at 2.07 Å
O ×4 at 0.2519 0.7169 0.5396; neighbours 1 U at 2.07 Å, 1 Mg at 2.11 Å, 3 Sr at 2.54–2.89 Å
O ×4 at 0.6793 0.7877 0.4631; neighbours 1 U at 2.07 Å, 1 Mg at 2.10 Å, 3 Sr at 2.54–2.85 Å
O ×4 at 0.8248 0.9825 0.2518; neighbours 1 U at 2.07 Å, 1 Mg at 2.10 Å, 4 Sr at 2.52–3.28 Å
Volume 136.0 Å³ per formula unit, formation energy -779 kcal/mol

Li4CaB2O6
Space group Pnnm (No. 58), 26 atoms in the conventional cell
Cell: a = 8.035 Å, b = 9.180 Å, c = 3.460 Å
Li ×4 at 0.9850 0.1976 0.5000; neighbours 4 O at 1.91–1.94 Å
Li ×4 at 0.1685 0.9522 0.0000; neighbours 5 O at 1.97–2.20 Å
Ca ×2 at 0.0000 0.5000 0.0000; neighbours 6 O at 2.32–2.41 Å
B ×4 at 0.2276 0.2098 0.0000; neighbours 3 O at 1.37 Å
O ×4 at 0.2524 0.3587 0.0000; neighbours 1 B at 1.38 Å, 3 Li at 1.94–2.03 Å, 1 Ca at 2.41 Å
O ×4 at 0.0710 0.1496 0.0000; neighbours 1 B at 1.37 Å, 4 Li at 1.91–2.14 Å
O ×4 at 0.8651 0.3811 0.5000; neighbours 1 B at 1.38 Å, 2 Li at 1.94–2.20 Å, 2 Ca at 2.32 Å
Volume 127.6 Å³ per formula unit, formation energy -822 kcal/mol

LiNpRu2
Space group Fm-3m (No. 225), 16 atoms in the conventional cell
Cell: a = 6.272 Å
Li ×4 at 0.0000 0.5000 0.0000; neighbours 8 Ru at 2.72 Å, 6 Np at 3.14 Å
Np ×4 at 0.0000 0.0000 0.0000; neighbours 8 Ru at 2.72 Å, 6 Li at 3.14 Å, 12 Np at 4.43 Å
Ru ×8 at 0.7500 0.2500 0.7500; neighbours 4 Np at 2.72 Å, 4 Li at 2.72 Å, 6 Ru at 3.14 Å
Volume 61.7 Å³ per formula unit, formation energy -3 kcal/mol

NaGa3
Space group Pm-3m (No. 221), 4 atoms in the conventional cell
Cell: a = 4.220 Å
Na ×1 at 0.5000 0.5000 0.5000; neighbours 12 Ga at 2.98 Å
Ga ×3 at 0.5000 0.0000 0.0000; neighbours 4 Na at 2.98 Å, 8 Ga at 2.98 Å
Volume 75.1 Å³ per formula unit, formation energy 0 kcal/mol